Polymorphs of MgLa2Se4 (computed, from a machine-learned potential, ±7 meV/atom)

a) Pnma, 206.1 Å³ per formula unit, relative energy 85 meV/atom; a = 13.648 Å, b = 4.160 Å, c = 14.519 Å
   La: 6 Se at 2.89–3.11 Å
   Mg: 5 Se at 2.63–2.77 Å
   Se: 0 to 3 Mg at 2.63–2.77 Å, 2 to 4 La at 2.89–3.11 Å
b) Pnma, 219.5 Å³ per formula unit, relative energy 28 meV/atom; a = 14.592 Å, b = 8.660 Å, c = 6.949 Å
   La: 6 Se at 2.97–3.04 Å
   Mg: 4 Se at 2.51–2.59 Å
   Se: 1 Mg at 2.51–2.59 Å, 3 La at 2.97–3.04 Å
c) Pca2_1, 190.4 Å³ per formula unit, relative energy 0 meV/atom; a = 13.672 Å, b = 8.206 Å, c = 13.573 Å
   La: 6 to 7 Se at 2.90–3.27 Å
   Mg: 6 Se at 2.62–3.02 Å
   Se: 1 to 2 Mg at 2.62–3.02 Å, 3 to 4 La at 2.90–3.27 Å
d) Fd-3m, 217.6 Å³ per formula unit, relative energy 63 meV/atom; a = 12.030 Å
   La: 6 Se at 2.99 Å
   Mg: 4 Se at 2.63 Å
   Se: 1 Mg at 2.63 Å, 3 La at 2.99 Å
e) I-42d, 175.2 Å³ per formula unit, relative energy 12 meV/atom; a = 8.692 Å, c = 9.274 Å
   La: 8 Se at 2.93–3.27 Å
   Mg: 4 Se at 2.75 Å
   Se: 1 Mg at 2.75 Å, 4 La at 2.93–3.27 Å
f) P-1, 192.2 Å³ per formula unit, relative energy 72 meV/atom; a = 6.904 Å, b = 10.599 Å, c = 11.638 Å, α = 66.4 °, β = 87.1 °, γ = 80.1 °
   La: 7 to 8 Se at 2.94–3.94 Å
   Mg: 5 Se at 2.53–2.80 Å
   Se: 1 to 2 Mg at 2.53–2.80 Å, 3 to 5 La at 2.94–3.94 Å

---

Crystal structures (±3 kJ/mol per atom)

### La4Si2Se3O7
Space group I4_1/amd (No. 141), 128 atoms in the conventional cell
Cell: a = 12.227 Å, c = 14.656 Å
La ×16; neighbours 6 O at 2.55–2.69 Å, 3 Se at 2.97–3.03 Å
La ×16; neighbours 4 O at 2.43–3.27 Å, 5 Se at 3.00–3.49 Å
Si ×16; neighbours 4 O at 1.63–1.65 Å
Se ×16; neighbours 6 La at 3.02–3.49 Å
Se ×4; neighbours 4 La at 3.00 Å
Se ×4; neighbours 4 La at 2.97 Å
O ×16; neighbours 1 Si at 1.65 Å, 3 La at 2.43–2.55 Å
O ×8; neighbours 2 Si at 1.64 Å, 2 La at 3.27 Å
O ×32; neighbours 1 Si at 1.63 Å, 3 La at 2.53–2.69 Å
Volume 273.9 Å³ per formula unit, formation energy -4979 kJ/mol

---

### La2SiSeO4
Space group Pbcm (No. 57), 32 atoms in the conventional cell
Cell: a = 6.264 Å, b = 7.291 Å, c = 11.135 Å
La ×4; neighbours 6 O at 2.50–2.55 Å, 4 Se at 3.23–3.77 Å
La ×4; neighbours 6 O at 2.49–2.59 Å, 3 Se at 3.04–3.53 Å
Si ×4; neighbours 4 O at 1.63 Å
Se ×4; neighbours 7 La at 3.04–3.77 Å
O ×8; neighbours 1 Si at 1.63 Å, 3 La at 2.50–2.59 Å
O ×8; neighbours 1 Si at 1.64 Å, 3 La at 2.49–2.52 Å
Volume 127.1 Å³ per formula unit, formation energy -2636 kJ/mol

---

### La8Te3SeO8
Space group P4/mmm (No. 123), 20 atoms in the conventional cell
Cell: a = 4.073 Å, c = 25.886 Å
La ×2; neighbours 4 O at 2.37 Å, 4 Se at 3.46 Å
La ×2; neighbours 4 O at 2.37 Å, 4 Te at 3.54 Å
La ×2; neighbours 4 O at 2.37 Å, 4 Te at 3.54 Å
La ×2; neighbours 4 O at 2.37 Å, 4 Te at 3.54 Å
Te ×2; neighbours 8 La at 3.54 Å
Te ×1; neighbours 8 La at 3.54 Å
Se ×1; neighbours 8 La at 3.46 Å
O ×4; neighbours 4 La at 2.37 Å
O ×4; neighbours 4 La at 2.37 Å
Volume 429.4 Å³ per formula unit, formation energy -6407 kJ/mol

---

### La6Ti3Se9O5
Space group C2/m (No. 12), 92 atoms in the conventional cell
Cell: a = 43.868 Å, b = 3.947 Å, c = 11.068 Å, β = 96.83 °
La ×4; neighbours 1 O at 2.65 Å, 7 Se at 3.04–3.17 Å
La ×4; neighbours 3 O at 2.38–2.48 Å, 6 Se at 3.02–3.96 Å
La ×4; neighbours 7 Se at 2.95–3.12 Å
La ×4; neighbours 3 O at 2.44–2.51 Å, 6 Se at 3.11–3.57 Å
La ×4; neighbours 5 O at 2.46–2.63 Å, 5 Se at 3.12–4.07 Å
La ×4; neighbours 3 O at 2.44–2.51 Å, 7 Se at 3.15–4.03 Å
Ti ×4; neighbours 2 O at 1.92–1.96 Å, 4 Se at 2.66–2.69 Å
Ti ×4; neighbours 1 O at 1.79 Å, 5 Se at 2.61–2.68 Å
Ti ×2; neighbours 2 O at 1.91 Å, 4 Se at 2.70 Å
Ti ×2; neighbours 2 O at 1.93 Å, 4 Se at 2.69 Å
Se ×4; neighbours 1 Ti at 2.66 Å, 4 La at 2.97–3.11 Å
Se ×4; neighbours 2 Ti at 2.69 Å, 6 La at 3.22–4.07 Å
Se ×4; neighbours 2 Ti at 2.61 Å, 3 La at 3.05–3.37 Å
Se ×4; neighbours 2 Ti at 2.69 Å, 4 La at 3.12–3.17 Å
Se ×4; neighbours 5 La at 2.98–3.14 Å
Se ×4; neighbours 2 Ti at 2.66 Å, 4 La at 3.04–3.24 Å
Se ×4; neighbours 2 Ti at 2.68 Å, 3 La at 3.11–3.57 Å
Se ×4; neighbours 5 La at 2.95–3.17 Å
Se ×4; neighbours 2 Ti at 2.70 Å, 4 La at 3.02–3.96 Å
O ×4; neighbours 1 Ti at 1.92 Å, 3 La at 2.46–2.48 Å
O ×4; neighbours 1 Ti at 1.91 Å, 3 La at 2.38–2.51 Å
O ×4; neighbours 1 Ti at 1.93 Å, 3 La at 2.44–2.48 Å
O ×4; neighbours 1 Ti at 1.96 Å, 3 La at 2.44–2.51 Å
O ×4; neighbours 1 Ti at 1.79 Å, 3 La at 2.63–2.65 Å
Volume 475.8 Å³ per formula unit, formation energy -5830 kJ/mol

---

Lowest-energy products of mixtures of solids, 0 K

La2Se3 + Tm2Se3: no products of lower energy found
4 BCl3 + 5 Cr ⟶ CrB4 + 4 CrCl3   -133 ± 10 kcal/mol
Sb2O3 + Hg: no products of lower energy found
In2S3 + HfS2: no products of lower energy found